# Crystal structures of VN (computed, ±0.3 kcal/mol)

a) F-43m, 21.7 Å³ per formula unit, energy above the lowest 18.8 kcal/mol
   V: 4 N at 1.92 Å
   N: 4 V at 1.92 Å

b) Pm-3m, 16.2 Å³ per formula unit, energy above the lowest 31.4 kcal/mol
   V: 8 N at 2.19 Å, 6 V at 2.53 Å
   N: 8 V at 2.19 Å

c) Fm-3m, 17.4 Å³ per formula unit, energy above the lowest 6.6 kcal/mol
   V: 6 N at 2.06 Å
   N: 6 V at 2.06 Å

d) P-6m2, 17.0 Å³ per formula unit, energy above the lowest 0.0 kcal/mol
   V: 6 N at 2.05 Å, 8 V at 2.63–2.73 Å
   N: 6 V at 2.05 Å

# Crystal structures of VN3Br5 (±7 meV/atom)

1) P2, 251.7 Å³ per formula unit, relative energy 0 meV/atom
   V: 1 N at 1.56 Å, 5 Br at 2.35–2.93 Å
   Br: 0 to 1 N at 1.82 Å, 1 V at 2.35–2.93 Å, 0 to 2 Br at 2.35–2.79 Å
   N: 0 to 1 Br at 1.82 Å, 0 to 1 N at 1.10 Å, 0 to 1 V at 1.56 Å

2) Pnma, 231.3 Å³ per formula unit, relative energy 385 meV/atom
   V: 1 N at 1.65 Å, 5 Br at 2.42–2.94 Å
   Br: 0 to 1 N at 1.81 Å, 1 V at 2.42–2.94 Å
   N: 1 Br at 1.81 Å, 0 to 1 V at 1.65 Å